## Crystal structure (computed, ±0.05 eV/atom)

### ZrSn3
Space group I4/mmm (No. 139), 8 atoms in the conventional cell
Cell: a = 4.300 Å, c = 10.055 Å
Zr ×2 at 0.0000 0.0000 0.0000; neighbours 12 Sn at 3.04–3.31 Å, 4 Zr at 4.30 Å
Sn ×2 at 0.5000 0.5000 0.0000; neighbours 4 Zr at 3.04 Å, 8 Sn at 3.31 Å
Sn ×4 at 0.0000 0.5000 0.7500; neighbours 8 Sn at 3.04–3.31 Å, 4 Zr at 3.31 Å
Volume 92.9 Å³ per formula unit, formation energy -0.207 eV/atom
Same arrangement of atoms: HoBi3

## Crystal structures (±0.05 eV per atom)

ZrSn
Space group P-1 (No. 2), 8 atoms in the conventional cell
Cell: a = 3.107 Å, b = 5.065 Å, c = 12.102 Å, α = 92.94 °, β = 92.26 °, γ = 90.03 °
Zr ×2 at 0.7860 0.7461 0.4660
Zr ×2 at 0.4428 0.7567 0.7074
Sn ×2 at 0.9778 0.7404 0.9327
Sn ×2 at 0.1048 0.7432 0.2398
Volume 47.5 Å³ per formula unit, formation energy -0.46 eV per formula unit

Zr3Sn
Space group Pmmn (No. 59), 8 atoms in the conventional cell, origin choice 2
Cell: a = 5.101 Å, b = 6.068 Å, c = 5.663 Å
Zr ×4 at 0.7500 0.0005 0.8520
Zr ×2 at 0.7500 0.2500 0.3636
Sn ×2 at 0.7500 0.7500 0.3367
Volume 87.6 Å³ per formula unit, formation energy -1.69 eV per formula unit